Crystal structures (computed, from a machine-learned potential, ±1.2 kcal/mol per atom)

### FeAsS
Space group P2_1/c (No. 14), 12 atoms in the conventional cell
Cell: a = 5.699 Å, b = 5.646 Å, c = 5.724 Å, β = 111.74 °
Fe ×4 at 0.7140 0.5076 0.7036; neighbours 3 S at 2.19–2.22 Å, 3 As at 2.36–2.40 Å
As ×4 at 0.1478 0.6302 0.8712; neighbours 1 S at 2.36 Å, 3 Fe at 2.36–2.40 Å
S ×4 at 0.3463 0.1304 0.1798; neighbours 3 Fe at 2.19–2.22 Å, 1 As at 2.36 Å
Volume 42.8 Å³ per formula unit, formation energy -34 kcal/mol

### Mg2LaW3S8
Space group R3m (No. 160), 42 atoms in the conventional cell
Cell: a = 7.062 Å, c = 19.394 Å
La ×3 at 0.3333 0.6667 0.1439; neighbours 6 S at 2.74–2.85 Å
Mg ×3 at 0.6667 0.3333 0.2235; neighbours 4 S at 2.31–2.54 Å
Mg ×3 at 0.0000 0.0000 0.1411; neighbours 4 S at 2.48–2.57 Å
W ×9 at 0.5283 0.0567 0.0051; neighbours 6 S at 2.40–2.70 Å
S ×3 at 0.6667 0.3333 0.0925; neighbours 3 W at 2.40 Å, 1 Mg at 2.54 Å
S ×9 at 0.1550 0.3101 0.0585; neighbours 1 Mg at 2.48 Å, 2 W at 2.51 Å, 1 La at 2.74 Å
S ×9 at 0.4850 0.5150 0.2555; neighbours 1 Mg at 2.31 Å, 2 W at 2.40 Å, 1 La at 2.85 Å
S ×3 at 0.0000 0.0000 0.2736; neighbours 1 Mg at 2.57 Å, 3 W at 2.70 Å
Volume 279.2 Å³ per formula unit, formation energy -332 kcal/mol
Same arrangement of atoms: Mg2InMo3S8, Mg2SmW3S8

### Fe3Cu
Space group I4/mmm (No. 139), 8 atoms in the conventional cell
Cell: a = 3.600 Å, c = 7.308 Å
Fe ×4 at 0.5000 0.0000 0.7500; neighbours 8 Fe at 2.55–2.56 Å, 4 Cu at 2.56 Å
Fe ×2 at 0.5000 0.5000 0.0000; neighbours 4 Cu at 2.55 Å, 8 Fe at 2.56 Å
Cu ×2 at 0.0000 0.0000 0.0000; neighbours 12 Fe at 2.55–2.56 Å
Volume 47.3 Å³ per formula unit, formation energy 12 kcal/mol
Same arrangement of atoms: Mg3In, RbSr3, MgGa3, CuAu3

### HfPd2Al
Space group Fm-3m (No. 225), 16 atoms in the conventional cell
Cell: a = 6.350 Å
Hf ×4 at 0.5000 0.0000 0.0000; neighbours 8 Pd at 2.75 Å, 6 Al at 3.17 Å
Al ×4 at 0.5000 0.0000 0.5000; neighbours 8 Pd at 2.75 Å, 6 Hf at 3.17 Å
Pd ×8 at 0.2500 0.7500 0.7500; neighbours 4 Al at 2.75 Å, 4 Hf at 2.75 Å, 6 Pd at 3.17 Å
Volume 64.0 Å³ per formula unit, formation energy -80 kcal/mol
Same arrangement of atoms: Ta2MoTc, LiSc2Os, ScPt2Cd, VCr2Re

### Ta2V4Si5
Space group Ibam (No. 72), 44 atoms in the conventional cell
Cell: a = 7.529 Å, b = 16.264 Å, c = 5.125 Å
Ta ×8 at 0.0000 0.3113 0.2500; neighbours 6 Si at 2.55–2.64 Å, 2 Ta at 2.56 Å, 6 V at 3.03–3.23 Å
V ×8 at 0.6178 0.3562 0.0000; neighbours 7 Si at 2.57–2.84 Å, 6 V at 3.04–3.53 Å, 4 Ta at 3.14–3.23 Å
V ×8 at 0.2521 0.0645 0.5000; neighbours 7 Si at 2.34–2.82 Å, 2 Ta at 3.03 Å, 6 V at 3.04–3.53 Å
Si ×8 at 0.9071 0.4398 0.0000; neighbours 5 V at 2.34–2.82 Å, 1 Si at 2.41 Å, 2 Ta at 2.55 Å
Si ×8 at 0.6971 0.2905 0.5000; neighbours 5 V at 2.40–2.84 Å, 4 Ta at 2.57–2.64 Å
Si ×4 at 0.0000 0.0000 0.2500; neighbours 8 V at 2.52–2.81 Å, 2 Si at 2.56 Å
Volume 156.9 Å³ per formula unit, formation energy -98 kcal/mol

### MgFe6O4F8
Space group P1 (No. 1), 19 atoms in the conventional cell
Cell: a = 5.696 Å, b = 5.893 Å, c = 7.759 Å, α = 109.85 °, β = 96.27 °, γ = 111.18 °
Mg ×1 at 0.3314 0.9912 0.8372; neighbours 1 O at 1.95 Å, 5 F at 1.95–2.03 Å
Fe ×1 at 0.3401 0.4943 0.8473; neighbours 3 O at 1.94–2.08 Å, 3 F at 2.22–2.33 Å
Fe ×1 at 0.7371 0.0195 0.6557; neighbours 1 O at 1.87 Å, 5 F at 2.07–2.21 Å
Fe ×1 at 0.3526 0.0158 0.3364; neighbours 1 O at 1.95 Å, 5 F at 2.04–2.21 Å
Fe ×1 at 0.6213 0.5069 0.1767; neighbours 3 O at 1.88–1.94 Å, 3 F at 1.98–2.44 Å
Fe ×1 at 0.9783 0.4631 0.4866; neighbours 2 O at 1.84 Å, 4 F at 1.98–2.27 Å
Fe ×1 at 0.9596 0.0082 0.0378; neighbours 2 O at 1.90–2.00 Å, 3 F at 2.06–2.30 Å
O ×1 at 0.6422 0.3191 0.3360; neighbours 3 Fe at 1.85–1.95 Å
O ×1 at 0.9982 0.3345 0.6703; neighbours 3 Fe at 1.84–1.94 Å
O ×1 at 0.2742 0.2788 0.0149; neighbours 3 Fe at 1.92–2.08 Å, 1 Mg at 1.95 Å
O ×1 at 0.6952 0.6821 0.0140; neighbours 3 Fe at 1.88–1.96 Å
F ×1 at 0.4017 0.7140 0.6583; neighbours 1 Mg at 1.95 Å, 3 Fe at 2.11–2.27 Å
F ×1 at 0.0481 0.6936 0.3292; neighbours 3 Fe at 2.04–2.25 Å
F ×1 at 0.1049 0.2147 0.3276; neighbours 3 Fe at 1.98–2.14 Å
F ×1 at 0.7108 0.1633 0.9521; neighbours 1 Mg at 1.97 Å, 3 Fe at 2.10–2.44 Å
F ×1 at 0.4250 0.1529 0.6469; neighbours 1 Mg at 2.03 Å, 3 Fe at 2.19–2.33 Å
F ×1 at 0.2548 0.8253 0.0230; neighbours 1 Mg at 2.00 Å, 3 Fe at 2.21–2.30 Å
F ×1 at 0.5770 0.8013 0.3666; neighbours 3 Fe at 1.98–2.14 Å
F ×1 at 0.9642 0.8045 0.6836; neighbours 1 Mg at 1.98 Å, 2 Fe at 2.11–2.15 Å
Volume 220.3 Å³ per formula unit, formation energy -980 kcal/mol